# Crystal structures (computed, ±1.2 kcal/mol per atom)

Na3Sc2Mo3O12
Space group C2/c (No. 15), 80 atoms in the conventional cell
Cell: a = 12.456 Å, b = 12.448 Å, c = 7.384 Å, β = 111.72 °
Na ×4 at 0.0000 0.2501 0.7500; neighbours 6 O at 2.25–2.41 Å
Na ×4 at 0.5000 0.5000 0.5000; neighbours 6 O at 2.35–2.50 Å
Na ×4 at 0.0000 0.5172 0.7500; neighbours 6 O at 2.53–2.78 Å
Sc ×8 at 0.7873 0.3549 0.8913; neighbours 6 O at 2.01–2.26 Å
Mo ×4 at 0.0000 0.7778 0.7500; neighbours 4 O at 1.83 Å
Mo ×8 at 0.2549 0.6390 0.6228; neighbours 5 O at 1.71–2.18 Å
O ×8 at 0.2259 0.6825 0.8467; neighbours 1 Mo at 1.90 Å, 2 Sc at 2.05–2.26 Å
O ×8 at 0.8144 0.3048 0.6415; neighbours 2 Mo at 1.95–2.18 Å, 1 Sc at 2.09 Å, 1 Na at 2.25 Å
O ×8 at 0.3898 0.5862 0.6793; neighbours 1 Mo at 1.71 Å, 3 Na at 2.41–2.50 Å
O ×8 at 0.1073 0.8731 0.7328; neighbours 1 Mo at 1.83 Å, 1 Sc at 2.12 Å, 1 Na at 2.35 Å
O ×8 at 0.0343 0.6906 0.9654; neighbours 1 Mo at 1.84 Å, 1 Sc at 2.15 Å, 2 Na at 2.41–2.62 Å
O ×8 at 0.8366 0.5101 0.9243; neighbours 1 Mo at 1.92 Å, 1 Sc at 2.01 Å, 2 Na at 2.53–2.78 Å
Volume 265.9 Å³ per formula unit, formation energy -1127 kcal/mol

Ba4Cu3YbO9
Space group Pm-3n (No. 223), 34 atoms in the conventional cell
Cell: a = 8.011 Å
Ba ×8 at 0.2500 0.2500 0.2500; neighbours 9 O at 2.83 Å
Yb ×2 at 0.5000 0.5000 0.5000; neighbours 6 O at 2.17 Å
Cu ×6 at 0.5000 0.0000 0.5000; neighbours 4 O at 1.83–2.00 Å
O ×6 at 0.0000 0.5000 0.2500; neighbours 2 Cu at 2.00 Å, 4 Ba at 2.83 Å
O ×12 at 0.5000 0.5000 0.2287; neighbours 1 Cu at 1.83 Å, 1 Yb at 2.17 Å, 4 Ba at 2.84 Å
Volume 257.0 Å³ per formula unit, formation energy -899 kcal/mol

KMoP2O8
Space group P2_1/c (No. 14), 48 atoms in the conventional cell
Cell: a = 5.064 Å, b = 11.662 Å, c = 12.420 Å, β = 113.08 °
K ×4 at 0.1672 0.3663 0.4466; neighbours 10 O at 2.58–3.30 Å
Mo ×4 at 0.4036 0.1202 0.6660; neighbours 6 O at 1.67–2.14 Å
P ×4 at 0.8795 0.1931 0.1457; neighbours 4 O at 1.48–1.61 Å
P ×4 at 0.1131 0.0629 0.3632; neighbours 4 O at 1.49–1.60 Å
O ×4 at 0.3026 0.1039 0.4825; neighbours 1 P at 1.49 Å, 1 Mo at 2.14 Å, 1 K at 3.13 Å
O ×4 at 0.7588 0.0290 0.6880; neighbours 1 P at 1.52 Å, 1 Mo at 2.01 Å, 1 K at 3.30 Å
O ×4 at 0.5887 0.2644 0.6404; neighbours 1 P at 1.53 Å, 1 Mo at 2.01 Å, 1 K at 2.78 Å
O ×4 at 0.0692 0.1750 0.2835; neighbours 2 P at 1.60 Å, 1 K at 2.92 Å
O ×4 at 0.1857 0.9721 0.6476; neighbours 1 P at 1.52 Å, 1 Mo at 2.01 Å
O ×4 at 0.8525 0.0858 0.0791; neighbours 1 P at 1.48 Å, 3 K at 2.58–3.25 Å
O ×4 at 0.4899 0.1379 0.8094; neighbours 1 Mo at 1.67 Å, 2 K at 2.79–3.18 Å
O ×4 at 0.0364 0.2112 0.6111; neighbours 1 P at 1.53 Å, 1 Mo at 2.01 Å, 1 K at 2.99 Å
Volume 168.7 Å³ per formula unit, formation energy -664 kcal/mol

Na3La2P3O12
Space group Cc (No. 9), 80 atoms in the conventional cell
Cell: a = 15.639 Å, b = 9.321 Å, c = 9.389 Å, β = 124.05 °
Na ×4 at 0.2343 0.7104 0.4506; neighbours 6 O at 2.36–2.75 Å
Na ×4 at 0.9824 0.4027 0.7542; neighbours 8 O at 2.27–2.93 Å
Na ×4 at 0.7010 0.5806 0.6025; neighbours 7 O at 2.32–2.90 Å
La ×4 at 0.9326 0.2392 0.3811; neighbours 8 O at 2.40–2.63 Å
La ×4 at 0.0755 0.2326 0.1358; neighbours 7 O at 2.27–2.68 Å
P ×4 at 0.0136 0.0712 0.7240; neighbours 4 O at 1.53–1.55 Å
P ×4 at 0.1473 0.5863 0.0779; neighbours 4 O at 1.53–1.56 Å
P ×4 at 0.8412 0.5783 0.4477; neighbours 4 O at 1.52–1.54 Å
O ×4 at 0.8299 0.4159 0.4148; neighbours 1 P at 1.53 Å, 1 La at 2.44 Å, 3 Na at 2.46–2.71 Å
O ×4 at 0.1511 0.4245 0.0522; neighbours 1 P at 1.53 Å, 2 Na at 2.36–2.56 Å, 1 La at 2.50 Å
O ×4 at 0.5562 0.5534 0.6104; neighbours 1 P at 1.55 Å, 1 Na at 2.32 Å, 2 La at 2.59–2.68 Å
O ×4 at 0.9850 0.9164 0.7401; neighbours 1 P at 1.54 Å, 2 La at 2.40–2.54 Å
O ×4 at 0.2533 0.6509 0.2088; neighbours 1 P at 1.53 Å, 1 La at 2.46 Å, 2 Na at 2.51–2.65 Å
O ×4 at 0.7383 0.6487 0.3163; neighbours 1 P at 1.52 Å, 1 La at 2.27 Å, 1 Na at 2.76 Å
O ×4 at 0.0973 0.6647 0.9014; neighbours 1 P at 1.56 Å, 2 La at 2.51–2.63 Å, 2 Na at 2.88 Å
O ×4 at 0.8689 0.6053 0.6306; neighbours 1 P at 1.54 Å, 2 Na at 2.40–2.50 Å, 1 La at 2.45 Å
O ×4 at 0.0736 0.6168 0.1341; neighbours 1 P at 1.54 Å, 2 Na at 2.27–2.75 Å, 1 La at 2.54 Å
O ×4 at 0.9254 0.6388 0.4288; neighbours 1 P at 1.53 Å, 1 Na at 2.30 Å, 1 La at 2.37 Å
O ×4 at 0.9193 0.1690 0.6263; neighbours 1 P at 1.53 Å, 2 Na at 2.42 Å, 1 La at 2.51 Å
O ×4 at 0.0937 0.1325 0.9022; neighbours 1 P at 1.53 Å, 3 Na at 2.46–2.93 Å, 1 La at 2.54 Å
Volume 283.5 Å³ per formula unit, formation energy -1385 kcal/mol

MgZn
Space group Cm (No. 8), 12 atoms in the conventional cell
Cell: a = 11.193 Å, b = 3.046 Å, c = 6.607 Å, β = 104.76 °
Mg ×2 at 0.5137 0.5000 0.0367; neighbours 7 Zn at 2.82–3.21 Å, 6 Mg at 3.05–3.48 Å
Mg ×2 at 0.5508 0.5000 0.5764; neighbours 6 Zn at 2.88–3.07 Å, 7 Mg at 3.02–3.48 Å
Mg ×2 at 0.8292 0.5000 0.6785; neighbours 5 Zn at 2.84–2.91 Å, 7 Mg at 3.02–3.13 Å
Zn ×2 at 0.8708 0.5000 0.2614; neighbours 6 Zn at 2.73–3.05 Å, 5 Mg at 2.88–2.93 Å
Zn ×2 at 0.6843 0.0000 0.3357; neighbours 5 Zn at 2.70–3.05 Å, 6 Mg at 2.82–2.88 Å
Zn ×2 at 0.7177 0.0000 0.9447; neighbours 5 Zn at 2.70–3.05 Å, 7 Mg at 2.84–3.21 Å
Volume 36.3 Å³ per formula unit, formation energy -1 kcal/mol

Dy3Ru4Ga15
Space group Pnma (No. 62), 88 atoms in the conventional cell
Cell: a = 8.674 Å, b = 9.534 Å, c = 17.611 Å
Dy ×4 at 0.3727 0.2500 0.6682; neighbours 13 Ga at 2.94–3.66 Å, 4 Ru at 3.29–3.32 Å, 1 Dy at 4.09 Å
Dy ×4 at 0.3759 0.2500 0.2485; neighbours 12 Ga at 2.97–3.10 Å, 4 Ru at 3.42–3.49 Å, 4 Dy at 4.34–4.50 Å
Dy ×4 at 0.1268 0.2500 0.0275; neighbours 11 Ga at 2.98–3.05 Å, 6 Ru at 3.36–3.56 Å, 3 Dy at 4.09–4.50 Å
Ga ×8 at 0.1267 0.0616 0.7530; neighbours 2 Ru at 2.49–2.53 Å, 6 Ga at 2.56–2.94 Å, 3 Dy at 2.97–3.16 Å
Ga ×4 at 0.0038 0.2500 0.6691; neighbours 4 Ga at 2.50–2.56 Å, 2 Ru at 2.76 Å, 2 Dy at 3.08–3.20 Å
Ga ×4 at 0.1328 0.2500 0.5420; neighbours 7 Ga at 2.50–2.86 Å, 2 Ru at 2.64 Å, 1 Dy at 3.05 Å
Ga ×8 at 0.3740 0.5743 0.8307; neighbours 2 Ru at 2.55–2.58 Å, 6 Ga at 2.70–2.94 Å, 2 Dy at 3.08–3.10 Å
Ga ×4 at 0.2180 0.2500 0.8618; neighbours 5 Ga at 2.54–2.92 Å, 2 Ru at 2.56 Å, 3 Dy at 3.02–3.66 Å
Ga ×8 at 0.1250 0.0866 0.1728; neighbours 2 Ru at 2.53 Å, 4 Ga at 2.78–2.94 Å, 4 Dy at 2.99–3.21 Å
Ga ×8 at 0.3772 0.0602 0.9652; neighbours 3 Ru at 2.64–2.68 Å, 6 Ga at 2.70–2.92 Å, 1 Dy at 3.03 Å
Ga ×4 at 0.4536 0.2500 0.0788; neighbours 2 Ru at 2.61 Å, 6 Ga at 2.63–3.03 Å, 2 Dy at 2.98–3.06 Å
Ga ×4 at 0.3023 0.2500 0.4168; neighbours 2 Ru at 2.56 Å, 6 Ga at 2.65–3.03 Å, 2 Dy at 2.98–3.03 Å
Ga ×8 at 0.3740 0.0701 0.5323; neighbours 3 Ru at 2.58–2.62 Å, 5 Ga at 2.71–2.89 Å, 3 Dy at 2.94–3.05 Å
Ru ×8 at 0.1165 0.0041 0.8908; neighbours 8 Ga at 2.49–2.67 Å, 4 Dy at 3.32–3.52 Å
Ru ×8 at 0.1297 0.0058 0.6128; neighbours 9 Ga at 2.53–2.76 Å, 3 Dy at 3.29–3.56 Å
Volume 364.1 Å³ per formula unit, formation energy -301 kcal/mol

LaCl3O7
Space group P-1 (No. 2), 22 atoms in the conventional cell
Cell: a = 7.227 Å, b = 7.727 Å, c = 8.143 Å, α = 93.43 °, β = 93.58 °, γ = 108.96 °
La ×2 at 0.5991 0.2728 0.4340; neighbours 7 O at 2.32–2.69 Å, 6 Cl at 3.20–3.85 Å
Cl ×2 at 0.3947 0.3939 0.7919; neighbours 2 O at 1.57–1.60 Å, 2 La at 3.24–3.56 Å
Cl ×2 at 0.9049 0.6384 0.7456; neighbours 2 O at 1.56 Å, 2 La at 3.70–3.83 Å
Cl ×2 at 0.4014 0.9439 0.1530; neighbours 1 O at 1.67 Å, 2 La at 3.20–3.85 Å
O ×2 at 0.3551 0.3712 0.5947; neighbours 1 Cl at 1.60 Å, 2 La at 2.54–2.69 Å
O ×2 at 0.8821 0.2847 0.3077; neighbours 1 Cl at 1.56 Å, 1 La at 2.32 Å
O ×2 at 0.9552 0.9663 0.0567; neighbours 1 O at 1.21 Å
O ×2 at 0.9507 0.0159 0.5521; neighbours 1 O at 1.21 Å
O ×2 at 0.4477 0.9497 0.3571; neighbours 1 Cl at 1.67 Å, 2 La at 2.40–2.45 Å
O ×2 at 0.4967 0.3949 0.1679; neighbours 1 Cl at 1.57 Å, 1 La at 2.57 Å
O ×2 at 0.8097 0.4350 0.6743; neighbours 1 Cl at 1.56 Å, 1 La at 2.41 Å
Volume 213.9 Å³ per formula unit, formation energy -194 kcal/mol

Fe3Te4O12
Space group P2_1/c (No. 14), 76 atoms in the conventional cell
Cell: a = 9.102 Å, b = 7.342 Å, c = 15.671 Å, β = 107.78 °
Fe ×4 at 0.1736 0.8695 0.3023; neighbours 6 O at 1.94–2.11 Å
Fe ×4 at 0.0771 0.3783 0.5956; neighbours 6 O at 2.04–2.43 Å
Fe ×4 at 0.8164 0.6290 0.6934; neighbours 6 O at 1.94–2.13 Å
Te ×4 at 0.4838 0.3881 0.7522; neighbours 4 O at 1.86–2.25 Å
Te ×4 at 0.0524 0.6214 0.1351; neighbours 5 O at 1.93–2.29 Å
Te ×4 at 0.3351 0.3610 0.0321; neighbours 3 O at 1.85–1.93 Å
Te ×4 at 0.6781 0.3706 0.4895; neighbours 3 O at 1.86–1.88 Å
O ×4 at 0.1184 0.6109 0.5115; neighbours 1 Te at 1.86 Å, 2 Fe at 2.04–2.26 Å
O ×4 at 0.1753 0.8804 0.7633; neighbours 2 Fe at 1.94 Å, 1 Te at 1.98 Å
O ×4 at 0.1228 0.3713 0.0051; neighbours 2 Te at 1.85–2.29 Å, 1 Fe at 2.43 Å
O ×4 at 0.6227 0.4440 0.8824; neighbours 2 Te at 1.92–2.09 Å
O ×4 at 0.3242 0.1688 0.1137; neighbours 2 Te at 1.93–2.25 Å, 1 Fe at 2.21 Å
O ×4 at 0.3814 0.1992 0.7893; neighbours 1 Te at 1.86 Å, 1 Fe at 1.97 Å
O ×4 at 0.6534 0.0741 0.7452; neighbours 1 Te at 1.86 Å, 1 Fe at 1.98 Å
O ×4 at 0.9725 0.3962 0.3307; neighbours 3 Fe at 2.08–2.14 Å, 1 Te at 2.12 Å
O ×4 at 0.3027 0.8210 0.4278; neighbours 1 Te at 1.88 Å, 1 Fe at 1.99 Å
O ×4 at 0.0394 0.1563 0.6715; neighbours 3 Fe at 2.11–2.13 Å, 1 Te at 2.13 Å
O ×4 at 0.1397 0.3809 0.8365; neighbours 1 Te at 1.93 Å, 2 Fe at 1.96–1.98 Å
O ×4 at 0.3104 0.4314 0.4325; neighbours 1 Te at 1.88 Å, 1 Fe at 2.01 Å
Volume 249.3 Å³ per formula unit, formation energy -585 kcal/mol

* * *

# Crystal structures (±5 kJ/mol per atom)

RuAsSe
Space group P2_1/c (No. 14), 12 atoms in the conventional cell
Cell: a = 6.051 Å, b = 6.047 Å, c = 6.119 Å, β = 112.53 °
As ×4 at 0.1459 0.8679 0.3789
Ru ×4 at 0.2753 0.5020 0.2946
Se ×4 at 0.3395 0.1271 0.1886
Volume 51.7 Å³ per formula unit, formation energy -144 kJ/mol

Sr2FeUO6
Space group P2_1/c (No. 14), 20 atoms in the conventional cell
Cell: a = 5.760 Å, b = 5.785 Å, c = 9.959 Å, β = 125.10 °
Sr ×4 at 0.7576 0.4698 0.2510
U ×2 at 0.5000 0.5000 0.5000
Fe ×2 at 0.0000 0.0000 0.5000
O ×4 at 0.1724 0.7791 0.9635
O ×4 at 0.2405 0.2101 0.4627
O ×4 at 0.6861 0.4845 0.7562
Volume 135.8 Å³ per formula unit, formation energy -2963 kJ/mol

YbCuZnSi2
Space group I-4m2 (No. 119), 10 atoms in the conventional cell
Cell: a = 4.018 Å, c = 10.187 Å
Yb ×2 at 0.5000 0.0000 0.2500
Zn ×2 at 0.0000 0.0000 0.5000
Cu ×2 at 0.5000 0.5000 0.5000
Si ×4 at 0.0000 0.5000 0.3638
Volume 82.2 Å³ per formula unit, formation energy -196 kJ/mol